# Crystal structures of RbLiMg6 (computed, ±7 meV/atom)

A) Amm2, 222.4 Å³ per formula unit, energy above the lowest 71 meV/atom
   Rb: 2 Li at 3.37 Å, 14 Mg at 3.44–4.44 Å, 2 Rb at 5.16 Å
   Li: 6 Mg at 2.96–3.24 Å, 2 Rb at 3.37 Å
   Mg: 0 to 2 Li at 2.96–3.24 Å, 6 to 8 Mg at 3.07–3.45 Å, 2 to 4 Rb at 3.44–4.44 Å

B) Pm, 230.0 Å³ per formula unit, energy above the lowest 0 meV/atom
   Rb: 2 Li at 3.26–4.25 Å, 12 Mg at 3.63–4.42 Å, 2 Rb at 5.08 Å
   Li: 6 to 7 Mg at 2.85–3.32 Å, 2 Rb at 3.26–4.25 Å
   Mg: 0 to 2 Li at 2.85–3.32 Å, 5 to 9 Mg at 3.08–3.45 Å, 0 to 4 Rb at 3.63–4.42 Å

* * *

# Crystal structures of RbLiMg6O7 (±10 kJ/mol)

A) P4mm, 188.7 Å³ per formula unit, energy above the lowest 0.0 kJ/mol
   Rb: 5 O at 2.68–2.99 Å
   Li: 5 O at 1.88–2.05 Å
   Mg: 4 to 5 O at 1.96–2.13 Å
   O: 0 to 2 Li at 1.88–2.05 Å, 3 to 5 Mg at 1.96–2.13 Å, 0 to 2 Rb at 2.68–2.99 Å
B) P4mm, 196.0 Å³ per formula unit, energy above the lowest 14.2 kJ/mol
   Rb: 5 O at 2.64–3.32 Å
   Li: 4 O at 2.06 Å
   Mg: 4 to 6 O at 1.87–2.58 Å
   O: 1 to 6 Mg at 1.87–2.58 Å, 0 to 2 Rb at 2.64–3.32 Å, 0 to 2 Li at 2.06 Å
C) P4mm, 163.8 Å³ per formula unit, energy above the lowest 118.1 kJ/mol
   Rb: 9 O at 2.32–3.40 Å
   Li: 6 O at 2.18–2.21 Å
   Mg: 4 to 6 O at 1.86–2.25 Å
   O: 2 to 5 Mg at 1.86–2.25 Å, 0 to 2 Li at 2.18–2.21 Å, 0 to 4 Rb at 2.32–3.40 Å

* * *

# Crystal structures of RbLiSO4 (±1.1 kcal/mol)

a) Pna2_1, 103.0 Å³ per formula unit, relative energy 1.0 kcal/mol; a = 9.340 Å, b = 5.082 Å, c = 43.383 Å
   Rb: 10 to 11 O at 2.87–3.75 Å
   Li: 4 O at 1.89–1.94 Å
   S: 4 O at 1.47 Å
   O: 1 S at 1.47 Å, 1 Li at 1.89–1.94 Å, 2 to 4 Rb at 2.87–3.75 Å
b) P2_1/c, 102.5 Å³ per formula unit, relative energy 0.0 kcal/mol; a = 5.239 Å, b = 8.674 Å, c = 10.404 Å, β = 119.9 °
   Rb: 11 O at 2.84–3.72 Å
   Li: 4 O at 1.90–1.94 Å
   S: 4 O at 1.47 Å
   O: 1 S at 1.47 Å, 1 Li at 1.90–1.94 Å, 2 to 3 Rb at 2.84–3.72 Å

* * *

# Crystal structures of RbMg (±7 meV/atom)

a) Amm2, 104.3 Å³ per formula unit, energy above the lowest 0 meV/atom
   Rb: 6 Mg at 4.03–4.48 Å, 10 Rb at 4.71–5.30 Å
   Rb: 6 Mg at 3.97–4.04 Å, 9 Rb at 4.42–5.30 Å
   Mg: 3 Mg at 3.05–3.10 Å, 6 Rb at 3.98–4.48 Å
   Mg: 4 Mg at 3.10 Å, 6 Rb at 3.97–4.18 Å
b) Amm2, 104.2 Å³ per formula unit, energy above the lowest 8 meV/atom
   Rb: 6 Mg at 3.84–4.51 Å, 6 Rb at 4.13–4.87 Å
   Rb: 4 Mg at 3.95–4.08 Å, 8 Rb at 4.13–5.08 Å
   Rb: 10 Rb at 4.13–5.08 Å
   Mg: 6 Mg at 3.07–3.22 Å, 4 Rb at 4.08–4.51 Å
   Mg: 4 Mg at 3.07 Å, 4 Rb at 3.84 Å
   Mg: 6 Mg at 3.08–3.22 Å, 2 Rb at 3.95 Å

* * *

# Crystal structures of RbMg14Al (±2 kcal/mol)

A) P-6m2, 389.1 Å³ per formula unit, relative energy 1.4 kcal/mol; a = 6.507 Å, c = 10.613 Å
   Rb: 12 Mg at 3.25–3.45 Å
   Mg: 10 to 12 Mg at 3.08–3.41 Å, 0 to 2 Al at 3.09–3.25 Å, 0 to 2 Rb at 3.25–3.45 Å
   Al: 12 Mg at 3.09–3.25 Å

B) Amm2, 390.5 Å³ per formula unit, relative energy 0.0 kcal/mol; a = 10.497 Å, b = 6.562 Å, c = 11.337 Å
   Rb: 14 Mg at 3.24–4.41 Å, 2 Al at 3.31 Å
   Mg: 8 to 12 Mg at 3.07–3.44 Å, 0 to 1 Al at 2.96–3.25 Å, 0 to 2 Rb at 3.24–4.41 Å
   Al: 8 Mg at 2.96–3.25 Å, 2 Rb at 3.31 Å

* * *

# Crystal structures of RbMg14B (±7 meV/atom)

a) P1, 385.3 Å³ per formula unit, relative energy 9 meV/atom; a = 6.105 Å, b = 6.121 Å, c = 11.897 Å, α = 86.8 °, β = 79.0 °, γ = 62.1 °
   Rb: 16 Mg at 3.53–4.51 Å, 2 B at 3.53–3.54 Å
   Mg: 6 to 12 Mg at 3.03–3.38 Å, 0 to 1 B at 2.25–2.36 Å, 0 to 3 Rb at 3.53–4.51 Å
   B: 5 Mg at 2.25–2.36 Å, 2 Rb at 3.53–3.54 Å
b) P1, 385.1 Å³ per formula unit, relative energy 0 meV/atom; a = 6.109 Å, b = 6.243 Å, c = 11.560 Å, α = 83.6 °, β = 79.3 °, γ = 62.8 °
   Rb: 20 Mg at 3.52–4.37 Å
   Mg: 7 to 10 Mg at 2.95–3.49 Å, 0 to 3 Rb at 3.52–4.37 Å, 0 to 1 B at 2.34–2.53 Å
   B: 7 Mg at 2.34–2.53 Å